## AgIn5Se8 polymorphs (computed, from a machine-learned potential, ±9 kJ/mol)

1) C2, 386.3 Å³ per formula unit, energy above the lowest 0.0 kJ/mol
   In: 4 Se at 2.54–2.65 Å
   Ag: 4 Se at 2.62 Å
   Se: 2 to 3 In at 2.54–2.65 Å, 0 to 1 Ag at 2.62 Å

2) P-42m, 385.8 Å³ per formula unit, energy above the lowest 1.0 kJ/mol
   In: 4 Se at 2.54–2.64 Å
   Ag: 4 Se at 2.64 Å
   Se: 2 to 3 In at 2.54–2.64 Å, 0 to 1 Ag at 2.64 Å

---

## AgIn5Te8 polymorphs (±2 kcal/mol)

a) P-42m, 475.1 Å³ per formula unit, energy above the lowest 1.2 kcal/mol
   In: 4 Te at 2.75–2.84 Å
   Ag: 4 Te at 2.78 Å
   Te: 2 to 3 In at 2.75–2.84 Å, 0 to 1 Ag at 2.78 Å
b) C2, 474.7 Å³ per formula unit, energy above the lowest 0.0 kcal/mol
   In: 4 Te at 2.74–2.85 Å
   Ag: 4 Te at 2.76 Å
   Te: 2 to 3 In at 2.74–2.85 Å, 0 to 1 Ag at 2.76 Å

---

## AgInO2 polymorphs (±3 kJ/mol)

A) R-3m, 57.9 Å³ per formula unit, relative energy 0.0 kJ/mol; a = 3.266 Å, c = 18.796 Å
   In (0.667, 0.333, 0.833): 6 O at 2.17 Å
   Ag (0.333, 0.667, 0.667): 2 O at 2.07 Å
   O (0.000, 0.000, 0.890): 1 Ag at 2.07 Å, 3 In at 2.17 Å

B) P6_3/mmc, 57.9 Å³ per formula unit, relative energy 0.0 kJ/mol; a = 3.266 Å, c = 12.532 Å
   In (0.000, 0.000, 0.000): 6 O at 2.17 Å
   Ag (0.667, 0.333, 0.750): 2 O at 2.07 Å
   O (0.333, 0.667, 0.415): 1 Ag at 2.07 Å, 3 In at 2.17 Å

C) R3m, 55.1 Å³ per formula unit, relative energy 37.7 kJ/mol; a = 3.218 Å, c = 18.426 Å
   In (0.000, 0.000, 0.998): 6 O at 2.14–2.21 Å
   Ag (0.333, 0.667, 0.824): 4 O at 2.15–2.55 Å
   O (0.333, 0.667, 0.941): 3 In at 2.14 Å, 1 Ag at 2.15 Å
   O (0.000, 0.000, 0.729): 3 In at 2.21 Å, 3 Ag at 2.55 Å